Mixtures of solids and their lowest-energy products at 0 K (calculated)

5 Y2Te3 + 10 Tm ⟶ 10 TmTe + Y8Te3 + 2 YTe   -128 ± 30 kcal/mol
WCl6 + Os: no products of lower energy found
OsO2 + WO3: no products of lower energy found
Cs2O + Sr ⟶ 2 Cs + SrO   -61 ± 1.8 kcal/mol
CuTe + Eu ⟶ Cu + EuTe   -86 ± 3 kcal/mol
CdBr2 + Ni: no products of lower energy found
6 PdSe + 5 Zr ⟶ 2 ZrPd3 + 3 ZrSe2   -372 ± 15 kcal/mol
3 CuO + W ⟶ 3 Cu + WO3   -92 ± 3 kcal/mol
Cr2O3 + Ag: no products of lower energy found
YF3 + NbF5: no products of lower energy found

* * *

Crystal structures of Y2Te3 (±0.8 kcal/mol)

1) P-4m2, 153.0 Å³ per formula unit, energy above the lowest 3.6 kcal/mol; a = 4.201 Å, c = 8.672 Å
   Y (0.500, 0.000, 0.761): 7 Te at 3.09–3.20 Å, 4 Y at 4.20 Å
   Te (0.500, 0.000, 0.130): 5 Y at 3.12–3.20 Å
   Te (0.500, 0.500, 0.500): 4 Y at 3.09 Å

2) Fddd, 168.8 Å³ per formula unit, energy above the lowest 0.0 kcal/mol; a = 8.615 Å, b = 12.155 Å, c = 25.793 Å; origin choice 2
   Y (0.625, 0.125, 0.708): 6 Te at 3.05 Å, 8 Y at 4.28–4.32 Å
   Y (0.625, 0.125, 0.375): 6 Te at 3.04 Å, 7 Y at 4.29–4.32 Å
   Te (0.379, 0.625, 0.625): 4 Y at 3.04–3.06 Å
   Te (0.875, 0.124, 0.292): 4 Y at 3.04–3.06 Å

* * *

Relaxed crystal structures (±0.7 kcal/mol per atom)

ZnTe2O5
Space group P4_2/nbc (No. 133), 64 atoms in the conventional cell, origin choice 2
Cell: a = 8.597 Å, c = 12.693 Å
Zn ×4 at 0.7500 0.7500 0.7500
Zn ×4 at 0.7500 0.7500 0.5000
Te ×16 at 0.5397 0.0693 0.8836
O ×16 at 0.5212 0.6249 0.0482
O ×8 at 0.5525 0.9475 0.7500
O ×16 at 0.6087 0.6734 0.6335
Volume 117.3 Å³ per formula unit, formation energy −244 kcal/mol

---

ZnTe6O13
Space group R-3 (No. 148), 120 atoms in the conventional cell
Cell: a = 10.113 Å, c = 18.915 Å
Zn ×6 at 0.6667 0.3333 0.5915
Te ×18 at 0.7626 0.8442 0.9045
Te ×18 at 0.8999 0.5043 0.9237
O ×18 at 0.6119 0.1500 0.7646
O ×6 at 0.6667 0.3333 0.2461
O ×18 at 0.3343 0.9182 0.7182
O ×18 at 0.6147 0.1377 0.0199
O ×18 at 0.5515 0.1290 0.5262
Volume 279.2 Å³ per formula unit, formation energy −557 kcal/mol

---

Zn2Te3O8
Space group C2/c (No. 15), 52 atoms in the conventional cell
Cell: a = 12.606 Å, b = 5.177 Å, c = 11.731 Å, β = 99.57 °
Zn ×8 at 0.7724 0.2157 0.1559
Te ×4 at 0.0000 0.1378 0.7500
Te ×8 at 0.8636 0.2001 0.4462
O ×8 at 0.7359 0.9825 0.9644
O ×8 at 0.8043 0.6157 0.8133
O ×8 at 0.8867 0.1072 0.8590
O ×8 at 0.9196 0.0862 0.1444
Volume 188.7 Å³ per formula unit, formation energy −417 kcal/mol

---

Zn2TeO
Space group R3m (No. 160), 12 atoms in the conventional cell
Cell: a = 3.724 Å, c = 19.123 Å
Zn ×3 at 0.0000 0.0000 0.9809
Zn ×3 at 0.6667 0.3333 0.8577
Te ×3 at 0.3333 0.6667 0.7861
O ×3 at 0.6667 0.3333 0.9584
Volume 76.5 Å³ per formula unit, formation energy −73 kcal/mol

* * *

Mixtures of solids and their lowest-energy products at 0 K

ZnTe + EuTe: no products of lower energy found
NaCl + Au: no products of lower energy found
PtS + H2S: no products of lower energy found
PbI2 + Hg2I2: no products of lower energy found

* * *

6 ZnTe + 5 Hf -> 3 HfTe2 + 2 HfZn3
Formation energies (eV): ZnTe -1.2143; Hf 0.0000; HfTe2 -2.9707; HfZn3 -0.8339.
ΔE = 3×(-2.9707) + 2×(-0.8339) − 6×(-1.2143) − 5×(0.0000) ≈ -3.29 ± 0.7 eV

ZnBr2 + Ba -> Zn + BaBr2
Formation energies (eV): ZnBr2 -3.32; Ba 0.00; Zn 0.00; BaBr2 -7.75.
ΔE = 1×(0.00) + 1×(-7.75) − 1×(-3.32) − 1×(0.00) = -4.43 ± 0.08 eV

Dy2Se3 + Ru: no products of lower energy found

Pr2Se3 + K2Se: no products of lower energy found

* * *

Reactions of solids, 0 K

2 ZnTe + ZrBr4 ⟶ 2 ZnBr2 + ZrTe2   -0.07 ± 0.3 eV
6 RbCl + Lu2Te3 ⟶ 3 Rb2Te + 2 LuCl3   4.69 ± 0.5 eV
3 Li2Se + 2 YBr3 ⟶ 6 LiBr + Y2Se3   -2.05 ± 0.5 eV

* * *

Relaxed crystal structure (±3 kJ/mol per atom)

### Sr2Zn3P2Te2O14
Space group P2_1/c (No. 14), 46 atoms in the conventional cell
Cell: a = 5.222 Å, b = 7.778 Å, c = 15.223 Å, β = 90.98 °
Sr ×4 at 0.9997 0.4525 0.7016; neighbours 8 O at 2.51–2.78 Å
Zn ×4 at 0.4873 0.1142 0.6172; neighbours 4 O at 1.94–2.00 Å
Zn ×2 at 0.5000 0.5000 0.5000; neighbours 4 O at 1.94–2.11 Å
Te ×4 at 0.0094 0.2292 0.4908; neighbours 3 O at 1.88–1.90 Å
P ×4 at 0.4518 0.2397 0.8069; neighbours 4 O at 1.52–1.56 Å
O ×4 at 0.2944 0.1851 0.7234; neighbours 1 P at 1.56 Å, 1 Zn at 2.00 Å, 2 Sr at 2.60–2.65 Å
O ×4 at 0.7437 0.2673 0.5706; neighbours 1 Te at 1.88 Å, 1 Zn at 1.94 Å, 1 Sr at 2.78 Å
O ×4 at 0.2026 0.3971 0.5538; neighbours 1 Te at 1.90 Å, 1 Zn at 1.94 Å, 1 Sr at 2.54 Å
O ×4 at 0.3394 0.4167 0.8306; neighbours 1 P at 1.54 Å, 1 Zn at 1.95 Å, 1 Sr at 2.64 Å
O ×4 at 0.3868 0.1097 0.8786; neighbours 1 P at 1.53 Å, 1 Zn at 2.11 Å, 1 Sr at 2.64 Å
O ×4 at 0.7367 0.2438 0.7882; neighbours 1 P at 1.52 Å, 2 Sr at 2.51–2.65 Å
O ×4 at 0.2047 0.0485 0.5401; neighbours 1 Te at 1.88 Å, 1 Zn at 1.94 Å
Volume 309.1 Å³ per formula unit, formation energy -5166 kJ/mol

* * *

Median bond lengths in relaxed crystals

bond,neighbours,"average length, median (Å)","average length, middle 80% (Å)",crystals,example
Zn(II)–Te,4,2.64,2.63–2.66,7,ZnAl2Te4
Cd(II)–Te,4,2.80,2.79–2.81,12,CdTe
Hg(II)–Te,4,2.80,2.78–2.91,14,HgTe